Relaxed crystal structures (computed, from a machine-learned potential, ±0.05 eV per atom)

### Ti3O7
Space group P-1 (No. 2), 20 atoms in the conventional cell
Cell: a = 3.703 Å, b = 7.829 Å, c = 9.338 Å, α = 87.19 °, β = 89.98 °, γ = 76.58 °
Ti ×2 at 0.1976 0.6069 0.2283; neighbours 6 O at 1.76–2.30 Å
Ti ×2 at 0.1763 0.6503 0.5476; neighbours 6 O at 1.76–2.28 Å
Ti ×2 at 0.1550 0.6932 0.8793; neighbours 6 O at 1.84–2.10 Å
O ×2 at 0.1300 0.7445 0.0710; neighbours 2 Ti at 1.76–1.85 Å
O ×2 at 0.1214 0.7624 0.3785; neighbours 2 Ti at 1.76–1.88 Å
O ×2 at 0.0903 0.8255 0.6791; neighbours 1 O at 1.42 Å, 2 Ti at 1.86–2.08 Å
O ×2 at 0.0425 0.9219 0.8054; neighbours 1 O at 1.42 Å, 1 Ti at 1.84 Å
O ×2 at 0.3091 0.3797 0.1202; neighbours 3 Ti at 1.93–2.05 Å
O ×2 at 0.2859 0.4269 0.4339; neighbours 4 Ti at 1.95–2.30 Å
O ×2 at 0.2629 0.4736 0.7525; neighbours 4 Ti at 1.96–2.28 Å
Volume 131.5 Å³ per formula unit, formation energy -27.36 eV per formula unit

### VC4P2N3Cl2F12
Space group C2/c (No. 15), 96 atoms in the conventional cell
Cell: a = 14.219 Å, b = 8.247 Å, c = 14.075 Å, β = 116.72 °
V ×4 at 0.0000 0.5510 0.2500; neighbours 2 N at 1.73 Å, 2 Cl at 2.15 Å
P ×8 at 0.6040 0.3749 0.2705; neighbours 2 N at 1.58–1.60 Å, 2 C at 1.87 Å
C ×8 at 0.7871 0.9524 0.1030; neighbours 3 F at 1.33 Å, 1 P at 1.87 Å
C ×8 at 0.8560 0.0620 0.8340; neighbours 3 F at 1.33 Å, 1 P at 1.87 Å
N ×8 at 0.6038 0.8194 0.7748; neighbours 1 P at 1.60 Å, 1 V at 1.73 Å
N ×4 at 0.5000 0.4690 0.2500; neighbours 2 P at 1.58 Å
Cl ×8 at 0.5315 0.0952 0.8879; neighbours 1 V at 2.15 Å
F ×8 at 0.6423 0.5983 0.1570; neighbours 1 C at 1.33 Å
F ×8 at 0.8041 0.3873 0.4133; neighbours 1 C at 1.33 Å
F ×8 at 0.9241 0.8748 0.4265; neighbours 1 C at 1.33 Å
F ×8 at 0.8078 0.9123 0.0226; neighbours 1 C at 1.33 Å
F ×8 at 0.7202 0.6126 0.3944; neighbours 1 C at 1.33 Å
F ×8 at 0.7600 0.1149 0.8112; neighbours 1 C at 1.33 Å
Volume 368.6 Å³ per formula unit, formation energy -30.93 eV per formula unit

### Mg6LaSn
Space group Pm (No. 6), 8 atoms in the conventional cell
Cell: a = 6.454 Å, b = 4.909 Å, c = 6.602 Å, β = 108.16 °
La ×1 at 0.6370 0.0000 0.4087; neighbours 12 Mg at 3.21–4.19 Å, 2 Sn at 3.29 Å, 2 La at 4.91 Å
Mg ×1 at 0.8401 0.5000 0.1830; neighbours 6 Mg at 2.98–3.36 Å, 2 Sn at 3.21–3.43 Å, 2 La at 3.34 Å
Mg ×1 at 0.3267 0.5000 0.0958; neighbours 8 Mg at 3.09–3.37 Å, 1 Sn at 3.10 Å, 2 La at 3.42 Å
Mg ×1 at 0.3478 0.5000 0.5924; neighbours 8 Mg at 3.20–3.47 Å, 2 Sn at 3.26–3.38 Å, 2 La at 3.52 Å
Mg ×1 at 0.6656 0.0000 0.9145; neighbours 6 Mg at 3.03–3.47 Å, 2 La at 3.29–3.32 Å, 2 Sn at 3.34 Å
Mg ×1 at 0.1718 0.0000 0.8029; neighbours 2 Sn at 2.98 Å, 7 Mg at 3.04–3.32 Å, 2 La at 3.62–4.19 Å
Mg ×1 at 0.1143 0.0000 0.2856; neighbours 9 Mg at 2.98–3.32 Å, 2 La at 3.21–3.42 Å
Sn ×1 at 0.8967 0.5000 0.7172; neighbours 9 Mg at 2.98–3.43 Å, 2 La at 3.29 Å
Volume 198.7 Å³ per formula unit, formation energy -1.23 eV per formula unit

### Mg3Y
Space group P-6m2 (No. 187), 4 atoms in the conventional cell
Cell: a = 3.341 Å, c = 10.668 Å
Y ×1 at 0.3333 0.6667 0.5000; neighbours 6 Y at 3.34 Å, 6 Mg at 3.39 Å
Mg ×1 at 0.3333 0.6667 0.0000; neighbours 12 Mg at 3.20–3.34 Å
Mg ×2 at 0.0000 0.0000 0.2392; neighbours 9 Mg at 3.20–3.34 Å, 3 Y at 3.39 Å
Volume 103.1 Å³ per formula unit, formation energy 0.16 eV per formula unit

### Mn21O40
Space group P1 (No. 1), 61 atoms in the conventional cell
Cell: a = 8.133 Å, b = 9.854 Å, c = 9.882 Å, α = 80.60 °, β = 65.96 °, γ = 66.13 °
Mn: neighbours 4 to 6 O at 1.86–2.11 Å, 0 to 2 Mn at 2.79–2.82 Å
O: neighbours 3 to 4 Mn at 1.86–2.11 Å
Volume 661.4 Å³ per formula unit, formation energy -108.95 eV per formula unit

### Zr6Ir7Ga16
Space group Fm-3m (No. 225), 116 atoms in the conventional cell
Cell: a = 12.281 Å
Zr ×24 at 0.5000 0.0000 0.1950; neighbours 8 Ga at 2.76–3.09 Å, 5 Ir at 3.14–3.75 Å, 4 Zr at 3.39 Å
Ga ×32 at 0.6219 0.1219 0.3781; neighbours 4 Ir at 2.59–2.68 Å, 6 Ga at 2.79–2.99 Å, 3 Zr at 3.09 Å
Ga ×32 at 0.3437 0.8437 0.1563; neighbours 3 Ir at 2.52 Å, 3 Zr at 2.76 Å, 3 Ga at 2.79 Å
Ir ×4 at 0.0000 0.0000 0.0000; neighbours 8 Ga at 2.59 Å, 6 Zr at 3.75 Å
Ir ×24 at 0.2500 0.2500 0.0000; neighbours 8 Ga at 2.52–2.68 Å, 4 Zr at 3.14 Å
Volume 463.1 Å³ per formula unit, formation energy -20.04 eV per formula unit

### Na3HoBr6
Space group P2_1/c (No. 14), 20 atoms in the conventional cell
Cell: a = 7.083 Å, b = 7.631 Å, c = 12.658 Å, β = 122.99 °
Na ×2 at 0.5000 0.5000 0.0000; neighbours 6 Br at 2.85–2.99 Å
Na ×4 at 0.7067 0.0907 0.2416; neighbours 7 Br at 2.96–3.67 Å
Ho ×2 at 0.0000 0.5000 0.5000; neighbours 6 Br at 2.75–2.79 Å
Br ×4 at 0.7550 0.8091 0.4216; neighbours 1 Ho at 2.77 Å, 3 Na at 2.88–3.22 Å
Br ×4 at 0.9062 0.4395 0.2587; neighbours 1 Ho at 2.79 Å, 3 Na at 2.97–2.99 Å
Br ×4 at 0.6115 0.3209 0.4313; neighbours 1 Ho at 2.75 Å, 4 Na at 2.85–3.67 Å
Volume 286.9 Å³ per formula unit, formation energy -19.52 eV per formula unit

### SmMo6S8
Space group R-3 (No. 148), 45 atoms in the conventional cell
Cell: a = 9.021 Å, c = 11.400 Å
Sm ×3 at 0.6667 0.3333 0.3333; neighbours 8 S at 2.75–2.96 Å
Mo ×18 at 0.8406 0.0186 0.5975; neighbours 5 S at 2.39–2.57 Å, 4 Mo at 2.65–2.70 Å
S ×18 at 0.0459 0.3371 0.5827; neighbours 4 Mo at 2.44–2.57 Å, 1 Sm at 2.96 Å
S ×6 at 0.0000 0.0000 0.7591; neighbours 3 Mo at 2.39 Å, 1 Sm at 2.75 Å
Volume 267.8 Å³ per formula unit, formation energy -15.76 eV per formula unit